Relaxed crystal structure (calculated, ±0.03 eV per atom)

LiAlCrO4
Space group P2_1/c (No. 14), 28 atoms in the conventional cell
Cell: a = 2.846 Å, b = 9.835 Å, c = 9.280 Å, β = 91.02 °
Li ×4 at 0.2619 0.6366 0.5966
Al ×4 at 0.2468 0.1271 0.4991
Cr ×4 at 0.7137 0.3551 0.7215
O ×4 at 0.2551 0.9647 0.6042
O ×4 at 0.2550 0.4480 0.6388
O ×4 at 0.7512 0.2195 0.5822
O ×4 at 0.7667 0.7589 0.6668
Volume 64.9 Å³ per formula unit, formation energy -18.21 eV per formula unit